Relaxed crystal structures (calculated, ±5 kJ/mol per atom)

### Y2Mn17C3
Space group P6_3/mmc (No. 194), 44 atoms in the conventional cell
Cell: a = 8.671 Å, c = 8.470 Å
Y ×2 at 0.3333 0.6667 0.2500; neighbours 3 C at 2.53 Å, 20 Mn at 3.04–3.28 Å
Y ×2 at 0.0000 0.0000 0.2500; neighbours 3 C at 2.48 Å, 18 Mn at 3.10–3.43 Å, 2 Y at 4.23 Å
Mn ×12 at 0.3824 0.0552 0.2500; neighbours 1 C at 1.90 Å, 10 Mn at 2.36–2.72 Å, 2 Y at 3.10–3.18 Å
Mn ×4 at 0.3333 0.6667 0.6090; neighbours 13 Mn at 2.39–2.72 Å, 1 Y at 3.04 Å
Mn ×12 at 0.1687 0.3373 0.0225; neighbours 1 C at 1.93 Å, 9 Mn at 2.50–2.71 Å, 3 Y at 3.14–3.43 Å
Mn ×6 at 0.5000 0.0000 0.0000; neighbours 10 Mn at 2.50–2.67 Å, 2 Y at 3.28 Å
C ×6 at 0.1649 0.3297 0.2500; neighbours 4 Mn at 1.90–1.93 Å, 2 Y at 2.48–2.53 Å
Volume 275.7 Å³ per formula unit, formation energy -262 kJ/mol

### Li2FeSiO4
Space group P2_1 (No. 4), 16 atoms in the conventional cell
Cell: a = 5.406 Å, b = 4.935 Å, c = 6.195 Å, β = 91.77 °
Li ×2 at 0.3355 0.4949 0.0046; neighbours 4 O at 1.94–2.02 Å
Li ×2 at 0.1536 0.9956 0.7749; neighbours 4 O at 1.94–2.11 Å
Fe ×2 at 0.6809 0.9917 0.4831; neighbours 4 O at 1.95–2.07 Å
Si ×2 at 0.1768 0.0014 0.2439; neighbours 4 O at 1.60–1.68 Å
O ×2 at 0.3165 0.9084 0.4780; neighbours 1 Si at 1.68 Å, 2 Fe at 2.01–2.07 Å, 1 Li at 2.11 Å
O ×2 at 0.3233 0.8875 0.0418; neighbours 1 Si at 1.60 Å, 3 Li at 1.94 Å
O ×2 at 0.1750 0.3320 0.2481; neighbours 1 Si at 1.63 Å, 2 Li at 1.94 Å, 1 Fe at 1.98 Å
O ×2 at 0.1084 0.3918 0.7536; neighbours 1 Si at 1.63 Å, 1 Fe at 1.95 Å, 2 Li at 1.97–2.02 Å
Volume 82.6 Å³ per formula unit, formation energy -1926 kJ/mol

### Sm2MnRhO6
Space group P-1 (No. 2), 20 atoms in the conventional cell
Cell: a = 5.381 Å, b = 5.753 Å, c = 7.490 Å, α = 89.72 °, β = 88.64 °, γ = 87.13 °
Sm ×2 at 0.5127 0.5722 0.7506; neighbours 9 O at 2.30–3.23 Å
Sm ×2 at 0.9737 0.0734 0.7492; neighbours 9 O at 2.30–3.22 Å
Mn ×1 at 0.0000 0.5000 0.0000; neighbours 6 O at 1.91–2.15 Å
Mn ×1 at 0.5000 0.0000 0.5000; neighbours 6 O at 1.92–2.15 Å
Rh ×1 at 0.0000 0.5000 0.5000; neighbours 6 O at 2.03–2.06 Å
Rh ×1 at 0.5000 0.0000 0.0000; neighbours 6 O at 2.03–2.06 Å
O ×2 at 0.3912 0.9674 0.7440; neighbours 1 Mn at 1.92 Å, 1 Rh at 2.03 Å, 3 Sm at 2.30–3.22 Å
O ×2 at 0.1069 0.4593 0.7572; neighbours 1 Mn at 1.91 Å, 1 Rh at 2.03 Å, 3 Sm at 2.31–3.23 Å
O ×2 at 0.8171 0.7964 0.9438; neighbours 1 Mn at 1.97 Å, 1 Rh at 2.06 Å, 3 Sm at 2.33–2.71 Å
O ×2 at 0.6947 0.3088 0.5513; neighbours 1 Rh at 2.05 Å, 1 Mn at 2.15 Å, 3 Sm at 2.30–2.62 Å
O ×2 at 0.1949 0.1885 0.4495; neighbours 1 Mn at 1.96 Å, 1 Rh at 2.06 Å, 3 Sm at 2.35–2.61 Å
O ×2 at 0.3173 0.7011 0.0521; neighbours 1 Rh at 2.05 Å, 1 Mn at 2.15 Å, 3 Sm at 2.32–2.57 Å
Volume 115.7 Å³ per formula unit, formation energy -2600 kJ/mol


Crystal structures of YC (±0.3 kcal/mol)

A) Fm-3m, 32.6 Å³ per formula unit, energy above the lowest 11.0 kcal/mol
   Y: 6 C at 2.53 Å, 12 Y at 3.58 Å
   C: 6 Y at 2.53 Å
B) Pm-3m, 29.4 Å³ per formula unit, energy above the lowest 35.7 kcal/mol
   Y: 8 C at 2.67 Å, 18 Y at 3.09–4.36 Å
   C: 8 Y at 2.67 Å
C) F-43m, 40.7 Å³ per formula unit, energy above the lowest 36.8 kcal/mol
   Y: 4 C at 2.36 Å, 12 Y at 3.86 Å
   C: 4 Y at 2.36 Å
D) C2/m, 32.4 Å³ per formula unit, energy above the lowest 0.0 kcal/mol
   Y: 6 C at 2.43–2.69 Å, 16 Y at 3.17–4.63 Å
   C: 1 C at 1.46 Å, 6 Y at 2.43–2.69 Å